# Relaxed crystal structure (computed, machine-learned potential, ±1.2 kcal/mol per atom)

### ZnSiN2
Space group P2_1/c (No. 14), 16 atoms in the conventional cell
Cell: a = 5.897 Å, b = 5.983 Å, c = 5.248 Å, β = 114.19 °
Zn ×4 at 0.8365 0.8692 0.0866; neighbours 4 N at 1.96–2.32 Å
Si ×4 at 0.3402 0.8623 0.5025; neighbours 4 N at 1.74–1.77 Å, 1 Si at 2.51 Å
N ×4 at 0.6671 0.6164 0.1692; neighbours 2 Si at 1.76 Å, 2 Zn at 1.96–2.00 Å
N ×4 at 0.2033 0.8343 0.7397; neighbours 2 Si at 1.74 Å, 2 Zn at 2.05–2.32 Å
Volume 42.2 Å³ per formula unit, formation energy -69 kcal/mol